Relaxed crystal structures (computed, ±1.2 kcal/mol per atom)

SrMg3SiN4
Space group I4_1/a (No. 88), 144 atoms in the conventional cell, origin choice 2
Cell: a = 11.499 Å, c = 13.493 Å
Sr ×16 at 0.2596 0.4894 0.5729
Mg ×16 at 0.5261 0.5954 0.5621
Mg ×16 at 0.1407 0.2542 0.4295
Mg ×16 at 0.9784 0.4101 0.5602
Si ×16 at 0.8231 0.2147 0.9434
N ×16 at 0.6751 0.1698 0.9356
N ×16 at 0.3269 0.3038 0.4501
N ×16 at 0.9065 0.0861 0.9481
N ×16 at 0.0448 0.4046 0.4173
Volume 111.5 Å³ per formula unit, formation energy −239 kcal/mol

MgFeV5O12
Space group P1 (No. 1), 19 atoms in the conventional cell
Cell: a = 5.445 Å, b = 6.612 Å, c = 7.276 Å, α = 73.26 °, β = 70.33 °, γ = 68.85 °
Mg ×1 at 0.2174 0.7264 0.2684
V ×1 at 0.7516 0.9077 0.0852
V ×1 at 0.2071 0.1088 0.4199
V ×1 at 0.6776 0.3478 0.2320
V ×1 at 0.3042 0.6771 0.7638
V ×1 at 0.7385 0.9099 0.5940
Fe ×1 at 0.2492 0.1174 0.9079
O ×1 at 0.3443 0.0105 0.1758
O ×1 at 0.3429 0.0430 0.6412
O ×1 at 0.8284 0.2030 0.0412
O ×1 at 0.3294 0.3859 0.3119
O ×1 at 0.2616 0.4304 0.8352
O ×1 at 0.8270 0.2119 0.4379
O ×1 at 0.1565 0.7926 0.5427
O ×1 at 0.6924 0.6067 0.1556
O ×1 at 0.6453 0.6274 0.7049
O ×1 at 0.1601 0.7919 0.9901
O ×1 at 0.7935 0.8612 0.3449
O ×1 at 0.7140 0.9594 0.8257
Volume 225.9 Å³ per formula unit, formation energy −1046 kcal/mol

Dy5Tl3
Space group I4/mcm (No. 140), 32 atoms in the conventional cell
Cell: a = 8.006 Å, c = 13.988 Å
Dy ×4 at 0.0000 0.0000 0.5000
Dy ×16 at 0.6614 0.1614 0.3477
Tl ×4 at 0.0000 0.0000 0.2500
Tl ×8 at 0.3653 0.8653 0.0000
Volume 224.1 Å³ per formula unit, formation energy −87 kcal/mol
Same arrangement of atoms: Dy5Ga3, Sr5Tl3, V5Si3, Ce5Si3

LiNb2Te4Cl10O
Space group P1 (No. 1), 18 atoms in the conventional cell
Cell: a = 6.552 Å, b = 8.768 Å, c = 9.095 Å, α = 78.94 °, β = 83.59 °, γ = 72.15 °
Li ×1 at 0.8952 0.7415 0.6484
Nb ×1 at 0.5049 0.6321 0.6267
Nb ×1 at 0.4859 0.3441 0.3597
Te ×1 at 0.1857 0.9015 0.1682
Te ×1 at 0.0789 0.1932 0.9826
Te ×1 at 0.9010 0.8075 0.0364
Te ×1 at 0.7985 0.0983 0.8471
Cl ×1 at 0.4715 0.1689 0.2040
Cl ×1 at 0.3552 0.5050 0.8396
Cl ×1 at 0.8342 0.2117 0.4252
Cl ×1 at 0.1336 0.5165 0.3115
Cl ×1 at 0.6148 0.5161 0.1690
Cl ×1 at 0.3517 0.2039 0.5711
Cl ×1 at 0.8657 0.4691 0.6894
Cl ×1 at 0.6752 0.7956 0.4409
Cl ×1 at 0.1791 0.8446 0.5781
Cl ×1 at 0.5761 0.8134 0.8004
O ×1 at 0.4816 0.5084 0.5019
Volume 487.4 Å³ per formula unit, formation energy −503 kcal/mol

AgCr4BiO14
Space group I4 (No. 79), 40 atoms in the conventional cell
Cell: a = 8.523 Å, c = 8.091 Å
Cr ×8 at 0.8403 0.6210 0.7905
Ag ×2 at 0.5000 0.5000 0.0777
Bi ×2 at 0.5000 0.5000 0.4982
O ×4 at 0.5000 0.0000 0.7440
O ×8 at 0.7179 0.6137 0.6352
O ×8 at 0.7443 0.9367 0.4562
O ×8 at 0.0956 0.1990 0.8117
Volume 293.9 Å³ per formula unit, formation energy −667 kcal/mol

InRe4C14I3O14
Space group C2/c (No. 15), 144 atoms in the conventional cell
Cell: a = 15.945 Å, b = 11.652 Å, c = 15.912 Å, β = 116.03 °
In ×4 at 0.0000 0.6006 0.2500
Re ×8 at 0.9656 0.7998 0.3290
Re ×8 at 0.1018 0.4005 0.3144
C ×8 at 0.8344 0.7951 0.2277
C ×8 at 0.9457 0.6652 0.3894
C ×8 at 0.0977 0.8108 0.4288
C ×8 at 0.9250 0.8927 0.4063
C ×8 at 0.2030 0.2923 0.3770
C ×8 at 0.1837 0.4847 0.2784
C ×8 at 0.1423 0.4877 0.4280
I ×4 at 0.0000 0.9944 0.2500
I ×8 at 0.0279 0.2769 0.1470
O ×8 at 0.2594 0.2933 0.1714
O ×8 at 0.9346 0.5868 0.4269
O ×8 at 0.1707 0.8209 0.4877
O ×8 at 0.4005 0.4463 0.4515
O ×8 at 0.7638 0.7295 0.4123
O ×8 at 0.2363 0.5337 0.2597
O ×8 at 0.1686 0.5412 0.4956
Volume 664.1 Å³ per formula unit, formation energy −602 kcal/mol


Relaxed crystal structures (±0.05 eV/atom)

Tb5CoBi2
Space group Pnma (No. 62), 32 atoms in the conventional cell
Cell: a = 12.133 Å, b = 8.916 Å, c = 7.912 Å
Tb ×4 at 0.2034 0.7500 0.8479; neighbours 2 Co at 2.68–4.08 Å, 4 Bi at 3.18 Å, 12 Tb at 3.43–4.47 Å
Tb ×4 at 0.3066 0.7500 0.3830; neighbours 1 Co at 2.67 Å, 4 Bi at 3.21–3.25 Å, 12 Tb at 3.68–4.47 Å
Tb ×4 at 0.4980 0.7500 0.9500; neighbours 1 Co at 2.98 Å, 4 Bi at 3.14 Å, 10 Tb at 3.43–4.53 Å
Tb ×8 at 0.4359 0.0397 0.6798; neighbours 2 Co at 2.79–2.90 Å, 3 Bi at 3.31–3.47 Å, 10 Tb at 3.32–4.15 Å
Co ×4 at 0.4881 0.7500 0.5739; neighbours 8 Tb at 2.67–4.08 Å
Bi ×8 at 0.1727 0.4904 0.5756; neighbours 9 Tb at 3.14–3.47 Å
Volume 214.0 Å³ per formula unit, formation energy -0.695 eV/atom

Gd6Fe23
Space group Fm-3m (No. 225), 116 atoms in the conventional cell
Cell: a = 12.060 Å
Gd ×24 at 0.0000 0.0000 0.2082; neighbours 13 Fe at 2.92–3.52 Å, 4 Gd at 3.55 Å
Fe ×4 at 0.0000 0.0000 0.5000; neighbours 8 Fe at 2.55 Å, 6 Gd at 3.52 Å
Fe ×24 at 0.7500 0.7500 0.5000; neighbours 8 Fe at 2.47–2.63 Å, 4 Gd at 3.06 Å
Fe ×32 at 0.6220 0.6220 0.3780; neighbours 10 Fe at 2.55–2.94 Å, 3 Gd at 2.92 Å
Fe ×32 at 0.8239 0.8239 0.1761; neighbours 9 Fe at 2.47–2.60 Å, 3 Gd at 3.03 Å
Volume 438.5 Å³ per formula unit, formation energy -0.008 eV/atom

LiMnVF6
Space group P321 (No. 150), 27 atoms in the conventional cell
Cell: a = 8.653 Å, c = 4.627 Å
Li ×1 at 0.0000 0.0000 0.0000; neighbours 6 F at 2.00 Å
Li ×2 at 0.6667 0.3333 0.5069; neighbours 6 F at 1.98–2.01 Å
Mn ×3 at 0.3542 0.0000 0.0000; neighbours 6 F at 2.08–2.17 Å
V ×3 at 0.6859 0.0000 0.5000; neighbours 6 F at 1.92–1.96 Å
F ×6 at 0.1089 0.5779 0.7270; neighbours 1 V at 1.94 Å, 1 Li at 2.01 Å, 1 Mn at 2.10 Å
F ×6 at 0.7791 0.5604 0.7257; neighbours 1 V at 1.96 Å, 1 Li at 1.98 Å, 1 Mn at 2.08 Å
F ×6 at 0.1071 0.8862 0.7578; neighbours 1 V at 1.92 Å, 1 Li at 2.00 Å, 1 Mn at 2.17 Å
Volume 100.0 Å³ per formula unit, formation energy -3.141 eV/atom

Sn4P2O9
Space group P2_12_12_1 (No. 19), 60 atoms in the conventional cell
Cell: a = 7.338 Å, b = 9.346 Å, c = 14.807 Å
Sn ×4 at 0.5760 0.7961 0.4396; neighbours 4 O at 2.15–2.35 Å
Sn ×4 at 0.8365 0.9326 0.0994; neighbours 3 O at 2.03–2.24 Å
Sn ×4 at 0.2544 0.9459 0.8180; neighbours 3 O at 2.06–2.19 Å
Sn ×4 at 0.7486 0.8570 0.8667; neighbours 3 O at 2.03–2.29 Å
P ×4 at 0.0033 0.7519 0.3414; neighbours 4 O at 1.52–1.56 Å
P ×4 at 0.3868 0.9358 0.0189; neighbours 4 O at 1.52–1.60 Å
O ×4 at 0.2467 0.8188 0.0418; neighbours 1 P at 1.54 Å, 1 Sn at 2.13 Å
O ×4 at 0.5447 0.9345 0.0856; neighbours 1 P at 1.52 Å, 1 Sn at 2.15 Å
O ×4 at 0.4604 0.8965 0.9205; neighbours 1 P at 1.60 Å, 2 Sn at 2.19–2.29 Å
O ×4 at 0.4385 0.8607 0.7260; neighbours 1 P at 1.53 Å, 1 Sn at 2.08 Å
O ×4 at 0.8495 0.8275 0.3905; neighbours 1 P at 1.52 Å, 1 Sn at 2.15 Å
O ×4 at 0.1218 0.8604 0.2913; neighbours 1 P at 1.53 Å, 1 Sn at 2.06 Å
O ×4 at 0.6213 0.8308 0.5880; neighbours 1 P at 1.56 Å, 2 Sn at 2.24 Å
O ×4 at 0.2066 0.9198 0.5117; neighbours 1 P at 1.52 Å, 1 Sn at 2.35 Å
O ×4 at 0.8669 0.9748 0.9661; neighbours 3 Sn at 2.03–2.22 Å
Volume 253.9 Å³ per formula unit, formation energy -1.972 eV/atom

CdV4Se3O18
Space group P-1 (No. 2), 52 atoms in the conventional cell
Cell: a = 6.266 Å, b = 7.146 Å, c = 15.768 Å, α = 101.42 °, β = 98.31 °, γ = 93.69 °
V ×2 at 0.1583 0.3758 0.5201; neighbours 5 O at 1.59–2.06 Å, 1 V at 2.83 Å
V ×2 at 0.4595 0.5484 0.7090; neighbours 6 O at 1.58–2.56 Å
V ×2 at 0.5651 0.6510 0.9386; neighbours 6 O at 1.58–2.33 Å
V ×2 at 0.3301 0.2235 0.8347; neighbours 6 O at 1.58–2.37 Å
Cd ×2 at 0.6822 0.1992 0.5789; neighbours 7 O at 2.24–2.57 Å
Se ×2 at 0.8186 0.2667 0.9400; neighbours 3 O at 1.69–1.72 Å
Se ×2 at 0.2153 0.0261 0.6318; neighbours 3 O at 1.66–1.72 Å
Se ×2 at 0.9950 0.5346 0.7718; neighbours 3 O at 1.70 Å
O ×2 at 0.4162 0.4180 0.5923; neighbours 2 V at 1.81–1.86 Å, 1 Cd at 2.36 Å
O ×2 at 0.8528 0.3896 0.5055; neighbours 2 V at 1.80–1.91 Å, 1 Cd at 2.26 Å
O ×2 at 0.6063 0.0140 0.4368; neighbours 1 Se at 1.66 Å, 2 Cd at 2.24–2.33 Å
O ×2 at 0.0513 0.1714 0.5834; neighbours 1 Se at 1.71 Å, 1 V at 2.06 Å, 1 Cd at 2.33 Å
O ×2 at 0.7503 0.4533 0.7075; neighbours 1 Se at 1.71 Å, 1 V at 1.99 Å, 1 Cd at 2.40 Å
O ×2 at 0.6982 0.2580 0.0304; neighbours 1 Se at 1.72 Å, 1 V at 1.91 Å
O ×2 at 0.6280 0.1632 0.8536; neighbours 1 Se at 1.69 Å, 1 V at 1.94 Å
O ×2 at 0.8122 0.5020 0.9317; neighbours 1 Se at 1.71 Å, 1 V at 1.94 Å
O ×2 at 0.3761 0.1947 0.7132; neighbours 1 Se at 1.72 Å, 2 V at 1.95–2.56 Å
O ×2 at 0.1438 0.5492 0.6904; neighbours 1 Se at 1.71 Å, 1 V at 1.96 Å
O ×2 at 0.0536 0.3221 0.7973; neighbours 1 Se at 1.70 Å, 1 V at 1.97 Å
O ×2 at 0.4562 0.5355 0.8221; neighbours 3 V at 1.81–2.37 Å
O ×2 at 0.6260 0.6367 0.0579; neighbours 3 V at 1.76–2.33 Å
O ×2 at 0.2158 0.0216 0.8381; neighbours 1 V at 1.58 Å
O ×2 at 0.2064 0.2377 0.4340; neighbours 1 V at 1.59 Å
O ×2 at 0.5195 0.7674 0.7114; neighbours 1 V at 1.58 Å
O ×2 at 0.6955 0.8431 0.9327; neighbours 1 V at 1.58 Å
O ×2 at 0.8012 0.0335 0.7062; neighbours 1 Cd at 2.57 Å
Volume 340.8 Å³ per formula unit, formation energy -1.596 eV/atom

PrEuCrHfO6
Space group F-43m (No. 216), 40 atoms in the conventional cell
Cell: a = 7.921 Å
Pr ×4 at 0.0000 0.0000 0.5000; neighbours 12 O at 2.80 Å
Eu ×4 at 0.0000 0.0000 0.0000; neighbours 12 O at 2.80 Å
Hf ×4 at 0.2500 0.2500 0.2500; neighbours 6 O at 2.03 Å
Cr ×4 at 0.2500 0.7500 0.2500; neighbours 6 O at 1.93 Å
O ×24 at 0.9942 0.2500 0.2500; neighbours 1 Cr at 1.93 Å, 1 Hf at 2.03 Å, 2 Eu at 2.80 Å, 2 Pr at 2.80 Å
Volume 124.2 Å³ per formula unit, formation energy -3.317 eV/atom

ErAu
Space group Cmcm (No. 63), 8 atoms in the conventional cell
Cell: a = 3.643 Å, b = 10.811 Å, c = 4.573 Å
Er ×4 at 0.5000 0.1406 0.7500; neighbours 7 Au at 2.96–3.05 Å, 10 Er at 3.64–4.57 Å
Au ×4 at 0.5000 0.4140 0.7500; neighbours 2 Au at 2.95 Å, 7 Er at 2.96–3.05 Å
Volume 45.0 Å³ per formula unit, formation energy -0.872 eV/atom

UN6O14
Space group P2_1/c (No. 14), 42 atoms in the conventional cell
Cell: a = 6.928 Å, b = 7.456 Å, c = 13.972 Å, β = 112.63 °
U ×2 at 0.5000 0.0000 0.0000; neighbours 8 O at 1.76–2.64 Å
N ×4 at 0.8365 0.5071 0.1687
N ×4 at 0.6602 0.7508 0.8901; neighbours 3 O at 1.20–1.28 Å
N ×4 at 0.2550 0.7259 0.1193; neighbours 3 O at 1.22–1.24 Å
O ×4 at 0.7538 0.0198 0.0957; neighbours 1 U at 1.76 Å
O ×4 at 0.4176 0.7366 0.1044; neighbours 1 N at 1.22 Å, 1 U at 2.64 Å
O ×4 at 0.6533 0.9205 0.8748; neighbours 1 N at 1.28 Å, 1 U at 2.44 Å
O ×4 at 0.5886 0.7010 0.9575; neighbours 1 N at 1.28 Å, 1 U at 2.45 Å
O ×4 at 0.7273 0.6480 0.8444; neighbours 1 N at 1.20 Å
O ×4 at 0.2504 0.7167 0.2063; neighbours 1 N at 1.23 Å
O ×4 at 0.0802 0.7225 0.0472; neighbours 1 N at 1.24 Å
Volume 333.1 Å³ per formula unit, formation energy -0.135 eV/atom